Crystal structures (calculated, machine-learned potential, ±0.03 eV per atom)

RbSm3F10
Space group Fm-3m (No. 225), 112 atoms in the conventional cell
Cell: a = 11.854 Å
Rb ×8 at 0.7500 0.2500 0.7500
Sm ×24 at 0.7398 0.0000 0.5000
F ×48 at 0.0000 0.1659 0.6659
F ×32 at 0.6111 0.1111 0.6111
Volume 208.2 Å³ per formula unit, formation energy −58.73 eV per formula unit
Same arrangement of atoms: RbBi3F10, KEr3F10, RbTb3F10, KBi3F10

---

Rb3SmF6
Space group Fm-3m (No. 225), 40 atoms in the conventional cell
Cell: a = 9.643 Å
Rb ×8 at 0.7500 0.7500 0.2500
Rb ×4 at 0.5000 0.0000 0.0000
Sm ×4 at 0.5000 0.0000 0.5000
F ×24 at 0.2295 0.0000 0.0000
Volume 224.2 Å³ per formula unit, formation energy −34.27 eV per formula unit
Same arrangement of atoms: Rb3ScI6, K3YCl6, Rb3AuCl6, Rb3FeF6

---

Rb3TaF6
Space group P-1 (No. 2), 10 atoms in the conventional cell
Cell: a = 6.158 Å, b = 6.434 Å, c = 6.525 Å, α = 89.92 °, β = 61.94 °, γ = 61.67 °
Rb ×2 at 0.4917 0.2503 0.7683
Rb ×1 at 0.0000 0.5000 0.5000
Ta ×1 at 0.0000 0.0000 0.0000
F ×2 at 0.0152 0.7077 0.8435
F ×2 at 0.5652 0.2885 0.1599
F ×2 at 0.8996 0.8960 0.3146
Volume 192.4 Å³ per formula unit, formation energy −28.99 eV per formula unit

* * *

Crystal structures (±0.9 kcal/mol per atom)

### RbTbF5
Space group P-1 (No. 2), 42 atoms in the conventional cell
Cell: a = 7.622 Å, b = 8.753 Å, c = 11.055 Å, α = 74.87 °, β = 71.21 °, γ = 65.57 °
Rb ×2 at 0.7244 0.6763 0.0770
Rb ×2 at 0.2134 0.0052 0.2678
Rb ×2 at 0.2419 0.6512 0.5720
Tb ×2 at 0.2660 0.1589 0.5810
Tb ×2 at 0.7601 0.1666 0.0686
Tb ×2 at 0.2171 0.5286 0.2441
F ×2 at 0.1113 0.3803 0.6996
F ×2 at 0.1722 0.3731 0.4367
F ×2 at 0.4776 0.2247 0.6081
F ×2 at 0.0909 0.0585 0.0343
F ×2 at 0.3146 0.7418 0.1229
F ×2 at 0.0744 0.7349 0.3617
F ×2 at 0.1639 0.0093 0.5280
F ×2 at 0.1506 0.3389 0.2140
F ×2 at 0.4897 0.3876 0.1128
F ×2 at 0.4379 0.5100 0.3207
F ×2 at 0.5364 0.0781 0.0968
F ×2 at 0.4904 0.0949 0.3968
F ×2 at 0.1831 0.0523 0.7784
F ×2 at 0.8129 0.2544 0.2013
F ×2 at 0.1311 0.6276 0.0549
Volume 104.8 Å³ per formula unit, formation energy -579 kcal/mol

### Rb3TbF6
Space group I4/mmm (No. 139), 20 atoms in the conventional cell
Cell: a = 7.034 Å, c = 9.573 Å
Rb ×4 at 0.5000 0.0000 0.7500
Rb ×2 at 0.0000 0.0000 0.5000
Tb ×2 at 0.0000 0.0000 0.0000
F ×8 at 0.3087 0.0000 0.0000
F ×4 at 0.5000 0.5000 0.7319
Volume 236.8 Å³ per formula unit, formation energy -787 kcal/mol
Same arrangement of atoms: Rb3DyF6, Rb3PrF6, Rb3ErF6, Rb3UF6

### RbTeF5
Space group Pnma (No. 62), 56 atoms in the conventional cell
Cell: a = 13.695 Å, b = 6.220 Å, c = 11.286 Å
Rb ×4 at 0.0948 0.2500 0.0080
Rb ×4 at 0.5978 0.7500 0.1612
Te ×4 at 0.9211 0.2500 0.2853
Te ×4 at 0.2412 0.2500 0.5347
F ×4 at 0.3786 0.2500 0.5134
F ×8 at 0.9205 0.4648 0.4120
F ×8 at 0.7572 0.0233 0.0862
F ×8 at 0.5252 0.5228 0.6808
F ×4 at 0.5538 0.2500 0.1717
F ×8 at 0.7184 0.5334 0.3485
Volume 120.2 Å³ per formula unit, formation energy -405 kcal/mol

### RbTh3F13
Space group Pmc2_1 (No. 26), 34 atoms in the conventional cell
Cell: a = 8.112 Å, b = 7.393 Å, c = 8.612 Å
Rb ×2 at 0.0000 0.8953 0.3097
Th ×4 at 0.7530 0.6020 0.6654
Th ×2 at 0.5000 0.1076 0.4989
F ×4 at 0.3265 0.6968 0.1354
F ×2 at 0.0000 0.5647 0.1523
F ×4 at 0.3046 0.1169 0.0420
F ×4 at 0.2450 0.8253 0.8563
F ×2 at 0.5000 0.3631 0.3209
F ×2 at 0.5000 0.0307 0.7619
F ×4 at 0.1956 0.4524 0.9029
F ×2 at 0.0000 0.7713 0.6329
F ×2 at 0.5000 0.5965 0.5408
Volume 258.2 Å³ per formula unit, formation energy -1679 kcal/mol